## CsAsSe2 polymorphs (calculated, ±7 meV/atom)

1) Pbca, 132.8 Å³ per formula unit, relative energy 4 meV/atom; a = 6.735 Å, b = 9.544 Å, c = 16.528 Å
   Cs (0.861, 0.696, 0.077): 8 Se at 3.68–3.97 Å
   As (0.237, 0.467, 0.715): 3 Se at 2.31–2.44 Å
   Se (0.486, 0.369, 0.283): 2 As at 2.44 Å, 3 Cs at 3.68–3.97 Å
   Se (0.363, 0.529, 0.081): 1 As at 2.31 Å, 5 Cs at 3.68–3.74 Å

2) P2_1/c, 130.9 Å³ per formula unit, relative energy 0 meV/atom; a = 7.072 Å, b = 14.668 Å, c = 11.125 Å, β = 114.9 °
   Cs (0.714, 0.106, 0.934): 9 Se at 3.59–4.28 Å
   Cs (0.187, 0.298, 0.044): 8 Se at 3.62–3.84 Å
   As (0.038, 0.509, 0.831): 3 Se at 2.31–2.46 Å
   As (0.418, 0.941, 0.660): 3 Se at 2.32–2.44 Å
   Se (0.833, 0.907, 0.147): 1 As at 2.31 Å, 5 Cs at 3.59–3.84 Å
   Se (0.782, 0.897, 0.749): 2 As at 2.42–2.46 Å, 4 Cs at 3.62–3.83 Å
   Se (0.317, 0.823, 0.759): 1 As at 2.32 Å, 4 Cs at 3.66–3.79 Å
   Se (0.690, 0.121, 0.563): 2 As at 2.43 Å, 4 Cs at 3.67–4.28 Å